# Relaxed crystal structures (computed, machine-learned potential, ±1.2 kcal/mol per atom)

FeZrSe
Space group F-43m (No. 216), 12 atoms in the conventional cell
Cell: a = 5.804 Å
Zr ×4; neighbours 6 Se at 2.90 Å
Fe ×4; neighbours 4 Se at 2.51 Å
Se ×4; neighbours 4 Fe at 2.51 Å, 6 Zr at 2.90 Å
Volume 48.9 Å³ per formula unit, formation energy -40 kcal/mol

NaSmAu2
Space group Fm-3m (No. 225), 16 atoms in the conventional cell
Cell: a = 7.042 Å
Na ×4; neighbours 8 Au at 3.05 Å, 6 Sm at 3.52 Å
Sm ×4; neighbours 8 Au at 3.05 Å, 6 Na at 3.52 Å
Au ×8; neighbours 4 Sm at 3.05 Å, 4 Na at 3.05 Å
Volume 87.3 Å³ per formula unit, formation energy -46 kcal/mol
Same arrangement of atoms: Li2CaPb, PmDyAl2, Mg2YbNd, LaDyTl2

* * *

# Relaxed crystal structure (±3 kJ/mol per atom)

MgCoV2O7
Space group P2_1/c (No. 14), 88 atoms in the conventional cell
Cell: a = 6.483 Å, b = 13.845 Å, c = 11.627 Å, β = 100.77 °
Mg ×4 at 0.4684 0.5075 0.2647; neighbours 5 O at 2.05–2.13 Å
Mg ×4 at 0.1951 0.8709 0.0736; neighbours 6 O at 2.06–2.22 Å
V ×4 at 0.6806 0.8973 0.0201; neighbours 4 O at 1.64–1.75 Å
V ×4 at 0.0606 0.0136 0.3159; neighbours 5 O at 1.65–2.01 Å, 1 V at 2.79 Å
V ×4 at 0.0033 0.7118 0.2161; neighbours 5 O at 1.68–2.38 Å, 1 V at 2.79 Å
V ×4 at 0.6305 0.1404 0.5018; neighbours 4 O at 1.69–1.73 Å
Co ×4 at 0.8708 0.6904 0.9440; neighbours 6 O at 1.94–2.54 Å
Co ×4 at 0.5112 0.7669 0.7705; neighbours 5 O at 1.96–2.17 Å
O ×4 at 0.7859 0.0054 0.0227; neighbours 1 V at 1.64 Å, 1 Mg at 2.06 Å
O ×4 at 0.5173 0.8899 0.1237; neighbours 1 V at 1.75 Å, 2 Mg at 2.07 Å
O ×4 at 0.5368 0.8804 0.8804; neighbours 1 V at 1.73 Å, 1 Co at 2.01 Å, 1 Mg at 2.05 Å
O ×4 at 0.7998 0.2655 0.0198; neighbours 1 V at 1.69 Å, 1 Mg at 2.18 Å, 1 Co at 2.19 Å
O ×4 at 0.5299 0.3774 0.8550; neighbours 1 V at 1.73 Å, 1 Co at 2.10 Å, 1 Mg at 2.12 Å
O ×4 at 0.4438 0.3354 0.0854; neighbours 1 V at 1.72 Å, 2 Co at 2.04–2.17 Å
O ×4 at 0.1644 0.4563 0.1895; neighbours 1 V at 1.65 Å, 1 Mg at 2.12 Å, 1 Co at 2.54 Å
O ×4 at 0.7923 0.4743 0.2795; neighbours 1 V at 1.68 Å, 2 Mg at 2.13–2.22 Å
O ×4 at 0.7739 0.4617 0.0512; neighbours 2 V at 1.73–1.85 Å
O ×4 at 0.0795 0.8863 0.7978; neighbours 2 V at 1.68–2.01 Å
O ×4 at 0.8130 0.7379 0.7822; neighbours 1 V at 1.72 Å, 2 Co at 1.96 Å
O ×4 at 0.8890 0.6851 0.5527; neighbours 2 V at 1.75–2.38 Å, 1 Mg at 2.10 Å, 1 Co at 2.13 Å
O ×4 at 0.2231 0.7199 0.7204; neighbours 1 V at 1.70 Å, 1 Co at 1.96 Å, 1 Mg at 2.10 Å
O ×4 at 0.9109 0.8703 0.5972; neighbours 2 V at 1.80–1.89 Å, 1 Co at 1.94 Å
Volume 128.2 Å³ per formula unit, formation energy -2441 kJ/mol